## Crystal structures (computed, ±5 kJ/mol per atom)

### LiSr2Al
Space group Fm-3m (No. 225), 16 atoms in the conventional cell
Cell: a = 8.044 Å
Sr ×8 at 0.7500 0.7500 0.2500
Li ×4 at 0.5000 0.0000 0.0000
Al ×4 at 0.0000 0.0000 0.0000
Volume 130.1 Å³ per formula unit, formation energy -34 kJ/mol

### SiO2
Space group P1 (No. 1), 102 atoms in the conventional cell
Cell: a = 10.233 Å, b = 12.294 Å, c = 12.415 Å, α = 87.48 °, β = 87.89 °, γ = 87.37 °
Si: neighbours 4 to 5 O at 1.52–1.82 Å, 0 to 2 Si at 2.48–2.65 Å
O: neighbours 1 to 3 Si at 1.52–1.82 Å
Volume 45.8 Å³ per formula unit, formation energy -880 kJ/mol